# Reactions of solids, 0 K (computed)

2 BeS + ZrI4 ⟶ 2 BeI2 + ZrS2
Formation energies (eV): BeS -2.6708; ZrI4 -5.1650; BeI2 -2.1769; ZrS2 -5.2276.
ΔE = 2×(-2.1769) + 1×(-5.2276) − 2×(-2.6708) − 1×(-5.1650) ≈ 0.93 ± 0.2 eV

3 BaCl2 + 2 AlI3 ⟶ 3 BaI2 + 2 AlCl3
Formation energies (eV): BaCl2 -8.966; AlI3 -3.139; BaI2 -6.325; AlCl3 -7.366.
ΔE = 3×(-6.325) + 2×(-7.366) − 3×(-8.966) − 2×(-3.139) ≈ -0.53 ± 0.12 eV

---

2 GaN + Nd2Te3 ⟶ Ga2Te3 + 2 NdN
Formation energies (kJ/mol): GaN -132; Nd2Te3 -831; Ga2Te3 -197; NdN -305.
ΔE = 1×(-197) + 2×(-305) − 2×(-132) − 1×(-831) = 288 ± 30 kJ/mol

3 Li2O + 2 Na3N ⟶ 2 Li3N + 3 Na2O
Formation energies (kJ/mol): Li2O -601; Na3N 79; Li3N -168; Na2O -414.
ΔE = 2×(-168) + 3×(-414) − 3×(-601) − 2×(79) = 67 ± 60 kJ/mol

Ca3N2 + 3 SrS ⟶ 3 CaS + Sr3N2
Formation energies (kJ/mol): Ca3N2 -406.8; SrS -479.6; CaS -475.2; Sr3N2 -286.0.
ΔE = 3×(-475.2) + 1×(-286.0) − 1×(-406.8) − 3×(-479.6) ≈ 134 ± 40 kJ/mol

3 SrTe + 2 NdCl3 ⟶ 3 SrCl2 + Nd2Te3
Formation energies (kJ/mol): SrTe -390.1; NdCl3 -1037.6; SrCl2 -837.4; Nd2Te3 -831.3.
ΔE = 3×(-837.4) + 1×(-831.3) − 3×(-390.1) − 2×(-1037.6) ≈ -98 ± 40 kJ/mol